## Relaxed crystal structure (computed, machine-learned potential, ±5 kJ/mol per atom)

SmRhSi2
Space group Cmcm (No. 63), 16 atoms in the conventional cell
Cell: a = 4.185 Å, b = 16.681 Å, c = 4.099 Å
Sm ×4; neighbours 10 Si at 3.13–3.20 Å, 5 Rh at 3.17–3.60 Å, 6 Sm at 4.07–4.18 Å
Si ×4; neighbours 1 Rh at 2.33 Å, 2 Si at 2.42 Å, 6 Sm at 3.13–3.19 Å
Si ×4; neighbours 4 Rh at 2.38–2.40 Å, 4 Sm at 3.15–3.20 Å
Rh ×4; neighbours 5 Si at 2.33–2.40 Å, 5 Sm at 3.17–3.60 Å
Volume 71.5 Å³ per formula unit, formation energy -367 kJ/mol